## Tl fluorides (computed, ±0.03 eV per atom of the compound)

| compound | F per Tl | formation energy per Tl (eV) | formation energy per F (eV) |
| --- | --- | --- | --- |
| TlF | 1.00 | -3.38 | -3.38 |
| TlF3 | 3.00 | -7.61 | -2.54 |